## Relaxed crystal structures (calculated, from a machine-learned potential, ±0.05 eV/atom)

### CsCaSe3O12
Space group P-1 (No. 2), 34 atoms in the conventional cell
Cell: a = 5.861 Å, b = 7.887 Å, c = 12.027 Å, α = 74.28 °, β = 89.91 °, γ = 90.00 °
Cs ×2 at 0.7498 0.9017 0.3010
Ca ×2 at 0.7500 0.5011 0.1381
Se ×2 at 0.2494 0.2436 0.1924
Se ×2 at 0.7519 0.3214 0.4488
Se ×2 at 0.7495 0.2157 0.9320
O ×2 at 0.2514 0.0309 0.2061
O ×2 at 0.7507 0.6221 0.9365
O ×2 at 0.0135 0.2913 0.2540
O ×2 at 0.5167 0.7060 0.7460
O ×2 at 0.2499 0.6798 0.4175
O ×2 at 0.7497 0.5044 0.3497
O ×2 at 0.0127 0.8015 0.5622
O ×2 at 0.5201 0.1946 0.4371
O ×2 at 0.7499 0.9895 0.9685
O ×2 at 0.7489 0.2440 0.0611
O ×2 at 0.9768 0.2882 0.8579
O ×2 at 0.4775 0.7123 0.1419
Volume 267.6 Å³ per formula unit, formation energy -0.987 eV/atom

### LiCu2Sn
Space group P6_3/mmc (No. 194), 8 atoms in the conventional cell
Cell: a = 4.265 Å, c = 7.560 Å
Li ×2 at 0.0000 0.0000 0.5000
Cu ×4 at 0.6667 0.3333 0.4107
Sn ×2 at 0.6667 0.3333 0.7500
Volume 59.6 Å³ per formula unit, formation energy -0.236 eV/atom

### Ba2MgCuMn2F14
Space group P-1 (No. 2), 40 atoms in the conventional cell
Cell: a = 5.228 Å, b = 7.254 Å, c = 14.503 Å, α = 87.08 °, β = 89.83 °, γ = 70.55 °
Ba ×2 at 0.8738 0.3644 0.3769
Ba ×2 at 0.7432 0.3725 0.8736
Mg ×2 at 0.5289 0.0312 0.2504
Mn ×2 at 0.8908 0.2328 0.1243
Mn ×2 at 0.8703 0.2407 0.6277
Cu ×1 at 0.5000 0.0000 0.0000
Cu ×1 at 0.5000 0.0000 0.5000
F ×2 at 0.1171 0.0043 0.6662
F ×2 at 0.1344 0.2847 0.5473
F ×2 at 0.3473 0.5159 0.4097
F ×2 at 0.3832 0.1124 0.3777
F ×2 at 0.4727 0.9194 0.1265
F ×2 at 0.5905 0.2719 0.0437
F ×2 at 0.0897 0.0167 0.8423
F ×2 at 0.5969 0.3019 0.2283
F ×2 at 0.1541 0.2236 0.2132
F ×2 at 0.8375 0.4924 0.0990
F ×2 at 0.5995 0.2076 0.7083
F ×2 at 0.8720 0.8355 0.9910
F ×2 at 0.2626 0.8560 0.4890
F ×2 at 0.0244 0.3624 0.7274
Volume 258.9 Å³ per formula unit, formation energy -3.230 eV/atom

### ZnRu2H18N6Br7
Space group P2_1/m (No. 11), 68 atoms in the conventional cell
Cell: a = 8.994 Å, b = 10.191 Å, c = 10.066 Å, β = 95.57 °
Zn ×2 at 0.7582 0.2500 0.9901
H ×4 at 0.0763 0.9129 0.3973
H ×4 at 0.9296 0.9822 0.3171
H ×4 at 0.0188 0.8666 0.2449
H ×4 at 0.7300 0.8308 0.1649
H ×2 at 0.6029 0.7500 0.2373
H ×2 at 0.4147 0.7500 0.7186
H ×4 at 0.4201 0.8305 0.5791
H ×4 at 0.6089 0.8931 0.8461
H ×4 at 0.7019 0.9868 0.7546
H ×4 at 0.7917 0.8846 0.8603
Ru ×2 at 0.8442 0.7500 0.4044
Ru ×2 at 0.6951 0.7500 0.6438
Br ×2 at 0.9798 0.7500 0.6379
Br ×4 at 0.6822 0.5666 0.4742
Br ×2 at 0.0259 0.2500 0.9861
Br ×2 at 0.6741 0.2500 0.7523
Br ×4 at 0.6766 0.0642 0.1086
N ×4 at 0.9833 0.8948 0.3339
N ×2 at 0.7132 0.7500 0.2210
N ×2 at 0.4610 0.7500 0.6300
N ×4 at 0.7001 0.8942 0.7929
Volume 459.1 Å³ per formula unit, formation energy -0.504 eV/atom